## Crystal structures of Ti2FeRu (calculated, ±7 meV/atom)

a) Fm-3m, 55.0 Å³ per formula unit, relative energy 0 meV/atom; a = 6.038 Å
   Ti (0.750, 0.250, 0.750): 4 Ru at 2.61 Å, 4 Fe at 2.61 Å, 6 Ti at 3.02 Å
   Fe (0.500, 0.000, 0.000): 8 Ti at 2.61 Å, 6 Ru at 3.02 Å
   Ru (0.500, 0.500, 0.000): 8 Ti at 2.61 Å, 6 Fe at 3.02 Å

b) P4/mmm, 55.1 Å³ per formula unit, relative energy 2 meV/atom; a = 4.268 Å, c = 3.023 Å
   Ti (0.500, 0.000, 0.000): 4 Fe at 2.62 Å, 4 Ru at 2.62 Å, 6 Ti at 3.02 Å
   Fe (0.500, 0.500, 0.500): 8 Ti at 2.62 Å, 4 Ru at 3.02 Å, 2 Fe at 3.02 Å
   Ru (0.000, 0.000, 0.500): 8 Ti at 2.62 Å, 4 Fe at 3.02 Å, 2 Ru at 3.02 Å

---

## Crystal structures of Ti2H2CSe4Cl16O5 (±5 kcal/mol)

a) P-1, 732.2 Å³ per formula unit, relative energy 38.8 kcal/mol; a = 9.894 Å, b = 11.905 Å, c = 13.648 Å, α = 81.9 °, β = 83.7 °, γ = 67.2 °
   Ti: 1 O at 1.77–1.80 Å, 3 to 4 Cl at 2.17–2.35 Å
   H: 1 O at 0.97 Å
   C: 2 O at 1.16 Å
   Se: 0 to 1 O at 1.75–1.78 Å, 0 to 2 Se at 2.35–2.38 Å, 0 to 1 Cl at 2.17 Å
   Cl: 0 to 1 Se at 2.17 Å, 0 to 1 Ti at 2.17–2.35 Å, 0 to 1 Cl at 1.99–2.00 Å
   O: 0 to 1 C at 1.16 Å, 0 to 1 H at 0.97 Å, 0 to 1 Se at 1.75–1.78 Å, 0 to 2 Ti at 1.77–1.80 Å

b) Pc, 754.1 Å³ per formula unit, relative energy 93.2 kcal/mol; a = 12.209 Å, b = 9.932 Å, c = 14.262 Å, β = 119.3 °
   Ti: 4 to 5 Cl at 2.15–3.20 Å, 1 O at 1.80–2.47 Å
   H: 1 O at 0.98 Å
   C: 2 O at 1.15–1.17 Å
   Se: 0 to 1 O at 1.76 Å, 2 Se at 2.32–2.46 Å, 0 to 1 Cl at 2.61–2.64 Å
   Cl: 0 to 1 Cl at 1.99–2.03 Å, 0 to 2 Ti at 2.15–3.20 Å, 0 to 1 Se at 2.61–2.64 Å, 0 to 1 O at 1.65 Å
   O: 0 to 1 C at 1.15–1.17 Å, 0 to 1 Ti at 1.80–2.47 Å, 0 to 1 H at 0.98 Å, 0 to 1 Se at 1.76 Å, 0 to 1 Cl at 1.65 Å

c) P2/c, 686.9 Å³ per formula unit, relative energy 0.0 kcal/mol; a = 12.418 Å, b = 8.384 Å, c = 17.677 Å, β = 131.7 °
   Ti: 3 O at 1.79–2.10 Å, 3 Cl at 2.26–2.43 Å
   H: 1 C at 1.08 Å
   C: 2 H at 1.08 Å, 2 Cl at 1.77 Å
   Se: 1 O at 1.65 Å, 2 Cl at 2.15 Å
   Cl: 0 to 1 Ti at 2.26–2.43 Å, 0 to 1 Se at 2.15 Å, 0 to 1 C at 1.77 Å
   O: 1 to 2 Ti at 1.79–2.10 Å, 0 to 1 Se at 1.65 Å

---

## Crystal structures of Ti2MnGa (±0.6 kcal/mol)

a) Fm-3m, 58.2 Å³ per formula unit, relative energy 0.0 kcal/mol
   Ti: 4 Ga at 2.66 Å, 4 Mn at 2.66 Å, 6 Ti at 3.08 Å
   Mn: 8 Ti at 2.66 Å, 6 Ga at 3.08 Å
   Ga: 8 Ti at 2.66 Å, 6 Mn at 3.08 Å
b) F-43m, 59.8 Å³ per formula unit, relative energy 7.5 kcal/mol
   Ti: 4 Ga at 2.69 Å, 4 Ti at 2.69 Å, 6 Mn at 3.10 Å
   Ti: 4 Ti at 2.69 Å, 4 Mn at 2.69 Å, 6 Ga at 3.10 Å
   Mn: 10 Ti at 2.69–3.10 Å, 4 Ga at 2.69 Å
   Ga: 4 Mn at 2.69 Å, 10 Ti at 2.69–3.10 Å